Crystal structures (computed, from a machine-learned potential, ±3 kJ/mol per atom)

CaCrP2O7
Space group P-1 (No. 2), 22 atoms in the conventional cell
Cell: a = 6.245 Å, b = 6.441 Å, c = 6.919 Å, α = 83.06 °, β = 88.32 °, γ = 67.89 °
Ca ×2 at 0.2822 0.7380 0.6168; neighbours 8 O at 2.31–2.80 Å
Cr ×2 at 0.2733 0.1104 0.1596; neighbours 5 O at 2.03–2.38 Å
P ×2 at 0.1717 0.6460 0.1187; neighbours 4 O at 1.51–1.61 Å
P ×2 at 0.2348 0.2275 0.6280; neighbours 4 O at 1.50–1.58 Å
O ×2 at 0.0718 0.7515 0.9158; neighbours 1 P at 1.52 Å, 1 Cr at 2.05 Å, 1 Ca at 2.41 Å
O ×2 at 0.2534 0.7976 0.2207; neighbours 1 P at 1.51 Å, 1 Cr at 2.06 Å, 1 Ca at 2.72 Å
O ×2 at 0.3413 0.4048 0.1230; neighbours 1 P at 1.51 Å, 1 Cr at 2.08 Å, 1 Ca at 2.80 Å
O ×2 at 0.6439 0.6228 0.4585; neighbours 1 P at 1.50 Å, 2 Ca at 2.31–2.38 Å
O ×2 at 0.1219 0.1441 0.4793; neighbours 1 P at 1.52 Å, 1 Cr at 2.38 Å, 2 Ca at 2.43–2.50 Å
O ×2 at 0.0416 0.3809 0.7583; neighbours 2 P at 1.58–1.61 Å
O ×2 at 0.6124 0.9800 0.2391; neighbours 1 P at 1.53 Å, 1 Cr at 2.03 Å, 1 Ca at 2.47 Å
Volume 128.0 Å³ per formula unit, formation energy -2932 kJ/mol

---

CaCr3P4O14
Space group P2_1/c (No. 14), 44 atoms in the conventional cell
Cell: a = 7.387 Å, b = 7.711 Å, c = 9.524 Å, β = 110.07 °
Ca ×2 at 0.5000 0.0000 0.0000; neighbours 8 O at 2.37–2.92 Å
Cr ×4 at 0.1854 0.1323 0.5196; neighbours 6 O at 2.04–2.38 Å
Cr ×2 at 0.0000 0.0000 0.0000; neighbours 6 O at 2.08–2.31 Å
P ×4 at 0.5907 0.9427 0.6989; neighbours 4 O at 1.50–1.61 Å
P ×4 at 0.8819 0.2100 0.6946; neighbours 4 O at 1.51–1.59 Å
O ×4 at 0.8337 0.3829 0.6149; neighbours 1 P at 1.51 Å, 1 Cr at 2.11 Å, 1 Ca at 2.50 Å
O ×4 at 0.3052 0.4014 0.6366; neighbours 1 P at 1.52 Å, 2 Cr at 2.31–2.38 Å, 1 Ca at 2.37 Å
O ×4 at 0.6283 0.8085 0.5956; neighbours 1 P at 1.52 Å, 1 Cr at 2.08 Å, 1 Ca at 2.61 Å
O ×4 at 0.6765 0.1237 0.6662; neighbours 2 P at 1.59 Å
O ×4 at 0.3831 0.5172 0.1749; neighbours 1 P at 1.50 Å, 1 Cr at 2.04 Å, 1 Ca at 2.92 Å
O ×4 at 0.0240 0.7835 0.1352; neighbours 1 P at 1.53 Å, 2 Cr at 2.08 Å
O ×4 at 0.9909 0.4066 0.1247; neighbours 1 P at 1.51 Å, 2 Cr at 2.04–2.32 Å
Volume 254.8 Å³ per formula unit, formation energy -5401 kJ/mol

---

CaCr2P2O8
Space group P-1 (No. 2), 52 atoms in the conventional cell
Cell: a = 4.992 Å, b = 9.000 Å, c = 14.737 Å, α = 90.25 °, β = 97.71 °, γ = 105.24 °
Ca ×2 at 0.3451 0.1624 0.8611; neighbours 9 O at 2.30–2.95 Å
Ca ×2 at 0.7857 0.3300 0.6366; neighbours 8 O at 2.27–3.01 Å
Cr ×2 at 0.1169 0.7637 0.9602; neighbours 5 O at 1.98–2.38 Å
Cr ×2 at 0.8924 0.7312 0.5367; neighbours 5 O at 2.01–2.38 Å
Cr ×1 at 0.5000 0.5000 0.0000; neighbours 4 O at 2.01–2.04 Å
Cr ×2 at 0.9288 0.2438 0.2450; neighbours 5 O at 2.04–2.25 Å
Cr ×1 at 0.5000 0.0000 0.5000; neighbours 4 O at 2.01–2.05 Å
P ×2 at 0.9259 0.4293 0.8683; neighbours 4 O at 1.50–1.57 Å
P ×2 at 0.3732 0.5791 0.6074; neighbours 4 O at 1.52–1.55 Å
P ×2 at 0.2938 0.0701 0.1107; neighbours 4 O at 1.51–1.57 Å
P ×2 at 0.8941 0.9351 0.3662; neighbours 4 O at 1.50–1.57 Å
O ×2 at 0.7935 0.6104 0.1057; neighbours 1 P at 1.54 Å, 1 Cr at 2.04 Å, 1 Ca at 2.39 Å
O ×2 at 0.7986 0.0965 0.9296; neighbours 1 P at 1.54 Å, 1 Cr at 1.98 Å, 2 Ca at 2.57–2.95 Å
O ×2 at 0.4008 0.1066 0.6056; neighbours 1 P at 1.54 Å, 1 Cr at 2.01 Å, 1 Ca at 2.38 Å
O ×2 at 0.3451 0.6932 0.5317; neighbours 1 P at 1.54 Å, 1 Cr at 2.38 Å, 1 Ca at 2.47 Å
O ×2 at 0.2376 0.6077 0.0475; neighbours 1 P at 1.57 Å, 2 Cr at 2.01–2.06 Å, 1 Ca at 2.72 Å
O ×2 at 0.2544 0.6149 0.6919; neighbours 1 P at 1.52 Å, 1 Cr at 2.04 Å, 1 Ca at 3.01 Å
O ×2 at 0.6101 0.8160 0.9632; neighbours 1 P at 1.54 Å, 1 Cr at 2.38 Å, 1 Ca at 2.57 Å
O ×2 at 0.0244 0.1032 0.1406; neighbours 1 P at 1.57 Å, 2 Cr at 2.08–2.17 Å, 1 Ca at 2.61 Å
O ×2 at 0.2095 0.4127 0.5743; neighbours 1 P at 1.55 Å, 1 Cr at 2.01 Å, 1 Ca at 2.36 Å
O ×2 at 0.0157 0.3957 0.1438; neighbours 1 P at 1.54 Å, 2 Cr at 2.01–2.04 Å
O ×2 at 0.9072 0.8434 0.2824; neighbours 1 P at 1.50 Å, 2 Ca at 2.30–2.64 Å
O ×2 at 0.6877 0.5812 0.6262; neighbours 1 P at 1.55 Å, 1 Cr at 2.06 Å, 1 Ca at 2.44 Å
O ×2 at 0.7392 0.3370 0.7878; neighbours 1 P at 1.50 Å, 2 Ca at 2.27–2.54 Å
O ×2 at 0.0064 0.8890 0.6441; neighbours 1 P at 1.54 Å, 2 Cr at 2.04–2.07 Å
O ×2 at 0.9074 0.1064 0.5519; neighbours 1 P at 1.57 Å, 2 Cr at 2.05–2.11 Å, 1 Ca at 2.61 Å
O ×2 at 0.5202 0.0735 0.1903; neighbours 1 P at 1.51 Å, 1 Cr at 2.25 Å, 1 Ca at 2.53 Å
Volume 158.1 Å³ per formula unit, formation energy -3313 kJ/mol

---

SrCaCrP2O8
Space group P-1 (No. 2), 26 atoms in the conventional cell
Cell: a = 5.788 Å, b = 6.753 Å, c = 9.262 Å, α = 108.58 °, β = 103.16 °, γ = 97.38 °
Sr ×2 at 0.2892 0.8036 0.0696; neighbours 9 O at 2.50–3.29 Å
Ca ×2 at 0.0245 0.4230 0.6686; neighbours 6 O at 2.30–2.38 Å
Cr ×2 at 0.6414 0.8468 0.5441; neighbours 6 O at 2.00–2.56 Å
P ×2 at 0.3740 0.4119 0.2240; neighbours 4 O at 1.53–1.56 Å
P ×2 at 0.8484 0.0291 0.2907; neighbours 4 O at 1.51–1.57 Å
O ×2 at 0.8669 0.5787 0.8840; neighbours 1 P at 1.54 Å, 1 Ca at 2.38 Å, 2 Sr at 2.59–2.82 Å
O ×2 at 0.5888 0.4579 0.1611; neighbours 1 P at 1.53 Å, 1 Ca at 2.30 Å, 2 Sr at 2.60–3.29 Å
O ×2 at 0.6395 0.8014 0.7499; neighbours 1 P at 1.53 Å, 1 Cr at 2.03 Å, 1 Sr at 2.58 Å
O ×2 at 0.9379 0.0907 0.6920; neighbours 1 P at 1.57 Å, 1 Cr at 2.07 Å, 1 Ca at 2.32 Å, 1 Sr at 2.77 Å
O ×2 at 0.0413 0.7348 0.6012; neighbours 1 P at 1.54 Å, 2 Ca at 2.30–2.38 Å, 1 Cr at 2.52 Å
O ×2 at 0.2618 0.0001 0.8805; neighbours 1 P at 1.51 Å, 2 Sr at 2.50–2.63 Å
O ×2 at 0.3964 0.5889 0.3860; neighbours 1 P at 1.56 Å, 1 Cr at 2.00 Å, 1 Ca at 2.36 Å
O ×2 at 0.6529 0.9307 0.3529; neighbours 1 P at 1.55 Å, 2 Cr at 2.04–2.56 Å, 1 Sr at 2.76 Å
Volume 163.1 Å³ per formula unit, formation energy -3704 kJ/mol

---

CaCrTiP3O12
Space group R3c (No. 161), 108 atoms in the conventional cell
Cell: a = 8.485 Å, c = 21.625 Å
Ca ×6 at 0.6667 0.3333 0.3349; neighbours 6 O at 2.35–2.38 Å
Ti ×6 at 0.3333 0.6667 0.5196; neighbours 6 O at 1.86–2.02 Å
Cr ×6 at 0.0000 0.0000 0.6452; neighbours 6 O at 1.92–1.99 Å
P ×18 at 0.6669 0.6231 0.5825; neighbours 4 O at 1.50–1.55 Å
O ×18 at 0.3505 0.4826 0.3581; neighbours 1 P at 1.50 Å, 1 Cr at 1.92 Å
O ×18 at 0.4926 0.6368 0.5827; neighbours 1 P at 1.54 Å, 1 Ti at 2.02 Å, 1 Ca at 2.38 Å
O ×18 at 0.8322 0.8139 0.5852; neighbours 1 P at 1.52 Å, 1 Cr at 1.99 Å, 1 Ca at 2.35 Å
O ×18 at 0.1527 0.6805 0.4749; neighbours 1 P at 1.55 Å, 1 Ti at 1.86 Å
Volume 224.7 Å³ per formula unit, formation energy -4931 kJ/mol
Same arrangement of atoms: CaCoTiP3O12, NaGaTaP3O12, NaMgYS3O12, MnFeTiP3O12

---

CaPrCrO4
Space group Cmc2_1 (No. 36), 28 atoms in the conventional cell
Cell: a = 5.333 Å, b = 11.871 Å, c = 5.482 Å
Ca ×4 at 0.5000 0.6052 0.4855; neighbours 9 O at 2.26–3.13 Å
Pr ×4 at 0.5000 0.8890 0.5136; neighbours 9 O at 2.28–3.11 Å
Cr ×4 at 0.0000 0.7514 0.5010; neighbours 6 O at 1.92–2.07 Å
O ×4 at 0.0000 0.9176 0.5540; neighbours 1 Cr at 1.99 Å, 3 Ca at 2.26–3.13 Å, 2 Pr at 2.70 Å
O ×4 at 0.0000 0.5789 0.4498; neighbours 1 Cr at 2.07 Å, 3 Pr at 2.28–3.11 Å, 2 Ca at 2.69 Å
O ×8 at 0.7480 0.7328 0.7480; neighbours 2 Cr at 1.92 Å, 2 Pr at 2.45–2.61 Å, 2 Ca at 2.47–2.68 Å
Volume 86.8 Å³ per formula unit, formation energy -2125 kJ/mol

---

CaPrCrZrO6
Space group F-43m (No. 216), 40 atoms in the conventional cell
Cell: a = 7.898 Å
Ca ×4 at 0.0000 0.0000 0.0000; neighbours 12 O at 2.79 Å
Pr ×4 at 0.0000 0.0000 0.5000; neighbours 12 O at 2.79 Å
Zr ×4 at 0.7500 0.7500 0.2500; neighbours 6 O at 2.03 Å
Cr ×4 at 0.2500 0.2500 0.7500; neighbours 6 O at 1.92 Å
O ×24 at 0.9934 0.2500 0.2500; neighbours 1 Cr at 1.92 Å, 1 Zr at 2.03 Å, 2 Ca at 2.79 Å, 2 Pr at 2.79 Å
Volume 123.2 Å³ per formula unit, formation energy -3121 kJ/mol
Same arrangement of atoms: NaLaZrTiO6, SrCoEuYO6, KCaBiWO6, KLiBaZnF6

---

Sr3CaCr2S2O5
Space group I-4m2 (No. 119), 26 atoms in the conventional cell
Cell: a = 3.919 Å, c = 27.718 Å
Sr ×2 at 0.0000 0.0000 0.5000; neighbours 12 O at 2.77–2.85 Å
Sr ×4 at 0.0000 0.0000 0.6298; neighbours 4 O at 2.49 Å, 4 S at 3.13 Å
Ca ×2 at 0.5000 0.0000 0.7500; neighbours 4 S at 2.71 Å
Cr ×4 at 0.5000 0.5000 0.5671; neighbours 5 O at 1.86–1.97 Å
S ×4 at 0.5000 0.5000 0.6826; neighbours 2 Ca at 2.71 Å, 4 Sr at 3.13 Å
O ×4 at 0.0000 0.5000 0.5744; neighbours 2 Cr at 1.97 Å, 4 Sr at 2.49–2.85 Å
O ×4 at 0.5000 0.0000 0.5746; neighbours 2 Cr at 1.97 Å, 4 Sr at 2.49–2.85 Å
O ×2 at 0.0000 0.0000 0.0000; neighbours 2 Cr at 1.86 Å, 4 Sr at 2.77 Å
Volume 212.9 Å³ per formula unit, formation energy -3211 kJ/mol

---

CaCrSi2O6
Space group P-1 (No. 2), 20 atoms in the conventional cell
Cell: a = 5.216 Å, b = 6.561 Å, c = 6.975 Å, α = 85.57 °, β = 77.69 °, γ = 79.02 °
Ca ×2 at 0.7545 0.3084 0.7069; neighbours 8 O at 2.27–2.93 Å
Cr ×2 at 0.2461 0.0952 0.9074; neighbours 6 O at 2.04–2.38 Å
Si ×2 at 0.2693 0.1894 0.3793; neighbours 4 O at 1.57–1.69 Å
Si ×2 at 0.2266 0.6231 0.8021; neighbours 4 O at 1.59–1.67 Å
O ×2 at 0.5061 0.3324 0.3642; neighbours 2 Si at 1.67 Å, 2 Ca at 2.56–2.93 Å
O ×2 at 0.9856 0.6316 0.6787; neighbours 2 Si at 1.66–1.69 Å, 2 Ca at 2.61–2.78 Å
O ×2 at 0.1656 0.1200 0.5990; neighbours 1 Si at 1.57 Å, 1 Cr at 2.27 Å, 1 Ca at 2.27 Å
O ×2 at 0.3158 0.3930 0.8827; neighbours 1 Si at 1.59 Å, 1 Cr at 2.04 Å, 1 Ca at 2.34 Å
O ×2 at 0.8528 0.2033 0.0338; neighbours 1 Si at 1.61 Å, 2 Cr at 2.06–2.11 Å, 1 Ca at 2.46 Å
O ×2 at 0.6345 0.9853 0.7807; neighbours 1 Si at 1.60 Å, 2 Cr at 2.05–2.38 Å, 1 Ca at 2.31 Å
Volume 114.4 Å³ per formula unit, formation energy -2914 kJ/mol